# Tl2O3 polymorphs (computed, from a machine-learned potential, ±3 kJ/mol)

A) Ia-3, 72.1 Å³ per formula unit, energy above the lowest 0.0 kJ/mol; a = 10.487 Å
   Tl (0.500, 0.000, 0.500): 6 O at 2.25 Å
   Tl (0.750, 0.217, 0.000): 6 O at 2.20–2.30 Å
   O (0.404, 0.139, 0.368): 4 Tl at 2.20–2.30 Å
B) C2/m, 73.4 Å³ per formula unit, energy above the lowest 68.5 kJ/mol; a = 6.006 Å, b = 3.467 Å, c = 14.235 Å, β = 98.0 °
   Tl (0.275, 0.000, 0.333): 6 O at 2.15–2.50 Å
   Tl (0.125, 0.000, 0.877): 7 O at 2.13–2.72 Å
   O (0.460, 0.500, 0.390): 3 Tl at 2.15 Å
   O (0.423, 0.000, 0.772): 6 Tl at 2.48–2.50 Å
   O (0.188, 0.000, 0.070): 4 Tl at 2.13–2.72 Å
C) P-3m1, 67.3 Å³ per formula unit, energy above the lowest 47.7 kJ/mol; a = 3.512 Å, c = 6.299 Å
   Tl (0.667, 0.333, 0.267): 7 O at 2.15–2.64 Å
   O (0.000, 0.000, 0.500): 6 Tl at 2.50 Å
   O (0.667, 0.333, 0.847): 4 Tl at 2.15–2.64 Å


# Tl–O compounds (±3 kJ/mol per atom of the compound)

compound  O per Tl  formation energy per Tl (kJ/mol)  formation energy per O (kJ/mol)
Tl2O      0.50      -81                               -163
Tl4O3     0.75      -116                              -154
Tl2O3     1.50      -204                              -136

4 Tl2O + O2 → 2 Tl4O3: -277 ± 30 kJ/mol, or -138 per O
2 Tl4O3 + 3 O2 -> 4 Tl2O3: -709 ± 40 kJ/mol, or -118 per O